Lowest-energy products of mixtures of solids, 0 K (computed)

2 Tl2O + Np = 4 Tl + NpO2
Formation energies (eV): Tl2O −1.684; Np 0.000; Tl 0.000; NpO2 −11.032.
ΔE = 4×(0.000) + 1×(−11.032) − 2×(−1.684) − 1×(0.000) ≈ −7.66 ± 0.14 eV

Tl2S + Lu2S3 = 2 TlLuS2
Formation energies (eV): Tl2S −0.87; Lu2S3 −11.69; TlLuS2 −6.60.
ΔE = 2×(−6.60) − 1×(−0.87) − 1×(−11.69) = −0.64 ± 0.18 eV

MgI2 + ZrI4: no products of lower energy found

BeI2 + GeI4: no products of lower energy found